Relaxed crystal structure (computed, machine-learned potential, ±5 kJ/mol per atom)

Na4HgP2
Space group R-3m (No. 166), 21 atoms in the conventional cell
Cell: a = 4.953 Å, c = 25.425 Å
Na ×6 at 0.6667 0.3333 0.1265; neighbours 4 P at 2.88–2.98 Å, 6 Na at 3.21–3.52 Å
Na ×6 at 0.3333 0.6667 0.2645; neighbours 3 P at 2.93 Å, 3 Na at 3.21 Å, 3 Hg at 3.35 Å
Hg ×3 at 0.0000 0.0000 0.0000; neighbours 2 P at 2.38 Å, 6 Na at 3.35 Å
P ×6 at 0.0000 0.0000 0.0936; neighbours 1 Hg at 2.38 Å, 7 Na at 2.88–2.98 Å
Volume 180.1 Å³ per formula unit, formation energy -293 kJ/mol